## Crystal structures (computed, ±3 kJ/mol per atom)

### TcBr6O2
Space group Fm-3m (No. 225), 36 atoms in the conventional cell
Cell: a = 9.792 Å
Tc ×4 at 0.5000 0.5000 0.0000
Br ×24 at 0.5000 0.5000 0.7504
O ×8 at 0.2500 0.2500 0.7500
Volume 234.7 Å³ per formula unit, formation energy 438 kJ/mol
Same arrangement of atoms: WN2Br6, TcN2Cl6, TcN2Br6, IrBr6O2

---

### Zr2Te4Br2O11
Space group P-1 (No. 2), 38 atoms in the conventional cell
Cell: a = 7.795 Å, b = 9.549 Å, c = 10.560 Å, α = 112.49 °, β = 106.77 °, γ = 99.23 °
Zr ×2 at 0.8860 0.1113 0.6194
Zr ×2 at 0.6249 0.3891 0.8911
Te ×2 at 0.2483 0.0045 0.7826
Te ×2 at 0.4894 0.2670 0.4799
Te ×2 at 0.7733 0.4757 0.2538
Te ×2 at 0.9812 0.2338 0.9914
Br ×2 at 0.1024 0.3745 0.3663
Br ×2 at 0.6329 0.8843 0.8888
O ×2 at 0.5128 0.3619 0.6763
O ×2 at 0.6778 0.1705 0.4947
O ×2 at 0.0674 0.1107 0.8260
O ×2 at 0.5830 0.4908 0.1038
O ×2 at 0.8197 0.3648 0.0776
O ×2 at 0.8149 0.2406 0.8212
O ×2 at 0.1066 0.9916 0.5966
O ×2 at 0.9289 0.6741 0.3193
O ×2 at 0.7067 0.9115 0.5822
O ×2 at 0.1691 0.4152 0.0513
O ×2 at 0.4407 0.1770 0.8337
Volume 331.0 Å³ per formula unit, formation energy -3494 kJ/mol

---

### TiBrO
Space group Pmmn (No. 59), 6 atoms in the conventional cell, origin choice 2
Cell: a = 3.506 Å, b = 3.771 Å, c = 8.456 Å
Ti ×2 at 0.7500 0.2500 0.3901
Br ×2 at 0.2500 0.2500 0.1720
O ×2 at 0.7500 0.7500 0.4513
Volume 55.9 Å³ per formula unit, formation energy -691 kJ/mol

---

### TmBrO
Space group Pmmn (No. 59), 6 atoms in the conventional cell, origin choice 2
Cell: a = 3.772 Å, b = 4.118 Å, c = 8.932 Å
Tm ×2 at 0.2500 0.7500 0.6146
Br ×2 at 0.7500 0.7500 0.8424
O ×2 at 0.7500 0.7500 0.4732
Volume 69.4 Å³ per formula unit, formation energy -921 kJ/mol

---

### TmBrO
Space group P4/nmm (No. 129), 6 atoms in the conventional cell, origin choice 2
Cell: a = 3.776 Å, c = 8.265 Å
Tm ×2 at 0.7500 0.7500 0.1355
Br ×2 at 0.7500 0.7500 0.6700
O ×2 at 0.7500 0.2500 0.0000
Volume 58.9 Å³ per formula unit, formation energy -935 kJ/mol
Same arrangement of atoms: EuBrO, UTeN, EuIO, SrIF

---

### TmWBrO4
Space group P-1 (No. 2), 28 atoms in the conventional cell
Cell: a = 6.881 Å, b = 7.177 Å, c = 10.717 Å, α = 102.88 °, β = 107.95 °, γ = 94.81 °
Tm ×2 at 0.6625 0.1031 0.7299
Tm ×2 at 0.3764 0.6644 0.7676
W ×2 at 0.7273 0.8159 0.1330
W ×2 at 0.7675 0.5862 0.6251
Br ×2 at 0.2637 0.0117 0.5218
Br ×2 at 0.1883 0.7209 0.9829
O ×2 at 0.6567 0.7339 0.9553
O ×2 at 0.9972 0.8886 0.2052
O ×2 at 0.6456 0.6300 0.1992
O ×2 at 0.4081 0.9896 0.8167
O ×2 at 0.0354 0.6546 0.6661
O ×2 at 0.7290 0.3951 0.6983
O ×2 at 0.6604 0.5022 0.4451
O ×2 at 0.6548 0.7819 0.7033
Volume 121.0 Å³ per formula unit, formation energy -1810 kJ/mol